Crystal structures (calculated, ±0.03 eV/atom)

### SiO2
Space group P2_12_12_1 (No. 19), 72 atoms in the conventional cell
Cell: a = 4.880 Å, b = 8.243 Å, c = 26.229 Å
Si ×4 at 0.1622 0.6693 0.6378; neighbours 4 O at 1.60 Å
Si ×4 at 0.0100 0.2950 0.6394; neighbours 4 O at 1.60 Å
Si ×4 at 0.1611 0.8110 0.5282; neighbours 4 O at 1.60 Å
Si ×4 at 0.0080 0.1852 0.5280; neighbours 4 O at 1.60 Å
Si ×4 at 0.6621 0.7914 0.6942; neighbours 4 O at 1.60 Å
Si ×4 at 0.5109 0.1657 0.6956; neighbours 4 O at 1.60–1.61 Å
O ×4 at 0.6243 0.9839 0.6957; neighbours 2 Si at 1.60 Å
O ×4 at 0.1238 0.4767 0.6384; neighbours 2 Si at 1.60 Å
O ×4 at 0.1217 0.0036 0.5286; neighbours 2 Si at 1.60 Å
O ×4 at 0.0792 0.7387 0.5829; neighbours 2 Si at 1.60 Å
O ×4 at 0.9075 0.2396 0.5838; neighbours 2 Si at 1.61 Å
O ×4 at 0.4139 0.2158 0.7516; neighbours 2 Si at 1.60 Å
O ×4 at 0.9772 0.7519 0.6815; neighbours 2 Si at 1.61 Å
O ×4 at 0.7535 0.2858 0.6779; neighbours 2 Si at 1.61 Å
O ×4 at 0.4771 0.7116 0.6500; neighbours 2 Si at 1.61 Å
O ×4 at 0.2540 0.1761 0.6572; neighbours 2 Si at 1.61 Å
O ×4 at 0.9760 0.7293 0.4844; neighbours 2 Si at 1.61 Å
O ×4 at 0.7503 0.1948 0.4899; neighbours 2 Si at 1.61 Å
Volume 44.0 Å³ per formula unit, formation energy -3.171 eV/atom

### SiO2
Space group Pca2_1 (No. 29), 72 atoms in the conventional cell
Cell: a = 8.874 Å, b = 9.176 Å, c = 16.075 Å
Si ×4 at 0.1522 0.3585 0.3905; neighbours 4 O at 1.59–1.62 Å
Si ×4 at 0.0425 0.1469 0.0726; neighbours 4 O at 1.60 Å
Si ×4 at 0.1963 0.9178 0.3408; neighbours 4 O at 1.60–1.62 Å
Si ×4 at 0.9872 0.8328 0.7616; neighbours 4 O at 1.60 Å
Si ×4 at 0.1514 0.0980 0.5009; neighbours 4 O at 1.60–1.62 Å
Si ×4 at 0.0063 0.6693 0.4158; neighbours 4 O at 1.60 Å
O ×4 at 0.3332 0.3541 0.3900; neighbours 2 Si at 1.60 Å
O ×4 at 0.0875 0.2453 0.4592; neighbours 2 Si at 1.61 Å
O ×4 at 0.0891 0.3114 0.3004; neighbours 2 Si at 1.61 Å
O ×4 at 0.0964 0.5189 0.4123; neighbours 2 Si at 1.59 Å
O ×4 at 0.1462 0.8602 0.8061; neighbours 2 Si at 1.60 Å
O ×4 at 0.8769 0.9701 0.7755; neighbours 2 Si at 1.61 Å
O ×4 at 0.0125 0.8096 0.6639; neighbours 2 Si at 1.60 Å
O ×4 at 0.9814 0.2687 0.0092; neighbours 2 Si at 1.61 Å
O ×4 at 0.2233 0.1395 0.0691; neighbours 2 Si at 1.61 Å
O ×4 at 0.9815 0.9880 0.0465; neighbours 2 Si at 1.60 Å
O ×4 at 0.0814 0.7842 0.3528; neighbours 2 Si at 1.61 Å
O ×4 at 0.2265 0.9987 0.4287; neighbours 2 Si at 1.62 Å
Volume 54.5 Å³ per formula unit, formation energy -3.150 eV/atom

### SiO2
Space group P1 (No. 1), 36 atoms in the conventional cell
Cell: a = 8.870 Å, b = 9.096 Å, c = 9.134 Å, α = 111.52 °, β = 98.17 °, γ = 98.95 °
Si ×1 at 0.3382 0.9018 0.7125; neighbours 4 O at 1.59–1.61 Å
Si ×1 at 0.7088 0.8089 0.0079; neighbours 4 O at 1.60–1.61 Å
Si ×1 at 0.6944 0.0082 0.8001; neighbours 4 O at 1.59–1.61 Å
Si ×1 at 0.6895 0.1109 0.3065; neighbours 4 O at 1.60 Å
Si ×1 at 0.3314 0.0009 0.2182; neighbours 4 O at 1.60–1.61 Å
Si ×1 at 0.3527 0.7008 0.9214; neighbours 4 O at 1.59–1.61 Å
Si ×1 at 0.1194 0.3931 0.8912; neighbours 4 O at 1.60 Å
Si ×1 at 0.9089 0.5938 0.0990; neighbours 4 O at 1.60 Å
Si ×1 at 0.6754 0.3090 0.1003; neighbours 4 O at 1.60 Å
Si ×1 at 0.1178 0.8779 0.4055; neighbours 4 O at 1.60 Å
Si ×1 at 0.3173 0.2000 0.0113; neighbours 4 O at 1.60 Å
Si ×1 at 0.9101 0.1024 0.5905; neighbours 4 O at 1.60 Å
O ×1 at 0.2268 0.8423 0.5388; neighbours 2 Si at 1.59 Å
O ×1 at 0.2216 0.9921 0.3405; neighbours 2 Si at 1.60 Å
O ×1 at 0.2516 0.5221 0.8714; neighbours 2 Si at 1.59 Å
O ×1 at 0.5085 0.0840 0.3179; neighbours 2 Si at 1.61 Å
O ×1 at 0.2723 0.1083 0.1252; neighbours 2 Si at 1.61 Å
O ×1 at 0.7037 0.1861 0.9331; neighbours 2 Si at 1.61 Å
O ×1 at 0.9884 0.9681 0.4794; neighbours 2 Si at 1.60 Å
O ×1 at 0.0415 0.2564 0.7149; neighbours 2 Si at 1.60 Å
O ×1 at 0.7735 0.4877 0.1423; neighbours 2 Si at 1.60 Å
O ×1 at 0.7476 0.8946 0.8878; neighbours 2 Si at 1.61 Å
O ×1 at 0.0359 0.7064 0.2611; neighbours 2 Si at 1.60 Å
O ×1 at 0.3053 0.0690 0.8318; neighbours 2 Si at 1.61 Å
O ×1 at 0.7976 0.1624 0.4808; neighbours 2 Si at 1.60 Å
O ×1 at 0.8343 0.7029 0.0178; neighbours 2 Si at 1.60 Å
O ×1 at 0.3035 0.7651 0.7833; neighbours 2 Si at 1.61 Å
O ×1 at 0.4925 0.3101 0.0831; neighbours 2 Si at 1.61 Å
O ×1 at 0.8097 0.0198 0.6843; neighbours 2 Si at 1.59 Å
O ×1 at 0.5178 0.9308 0.6964; neighbours 2 Si at 1.61 Å
O ×1 at 0.9895 0.4774 0.9714; neighbours 2 Si at 1.60 Å
O ×1 at 0.7309 0.2523 0.2429; neighbours 2 Si at 1.61 Å
O ×1 at 0.1970 0.3127 0.0047; neighbours 2 Si at 1.60 Å
O ×1 at 0.3221 0.8204 0.0896; neighbours 2 Si at 1.61 Å
O ×1 at 0.7204 0.9445 0.1844; neighbours 2 Si at 1.61 Å
O ×1 at 0.5348 0.6953 0.9415; neighbours 2 Si at 1.61 Å
Volume 55.1 Å³ per formula unit, formation energy -3.152 eV/atom

Crystal structures (±0.7 kcal/mol per atom)

### Sm2SiTeO4
Space group Pbcm (No. 57), 32 atoms in the conventional cell
Cell: a = 6.207 Å, b = 7.086 Å, c = 11.055 Å
Sm ×4; neighbours 6 O at 2.45–2.48 Å, 4 Te at 3.28–3.62 Å
Sm ×4; neighbours 6 O at 2.43–2.58 Å, 3 Te at 3.12–3.31 Å
Si ×4; neighbours 4 O at 1.63–1.64 Å
Te ×4; neighbours 7 Sm at 3.12–3.62 Å
O ×8; neighbours 1 Si at 1.63 Å, 3 Sm at 2.45–2.58 Å
O ×8; neighbours 1 Si at 1.64 Å, 3 Sm at 2.43–2.47 Å
Volume 121.6 Å³ per formula unit, formation energy -597 kcal/mol

---

### Sm2SiTeO4
Space group P2_1/c (No. 14), 32 atoms in the conventional cell
Cell: a = 9.707 Å, b = 6.330 Å, c = 8.579 Å, β = 94.97 °
Sm ×4; neighbours 4 O at 2.46–2.49 Å, 4 Te at 3.13–3.35 Å
Sm ×4; neighbours 8 O at 2.31–3.01 Å, 2 Te at 3.24–4.19 Å
Si ×4; neighbours 4 O at 1.61–1.64 Å
Te ×4; neighbours 6 Sm at 3.13–4.19 Å
O ×4; neighbours 1 Si at 1.64 Å, 3 Sm at 2.47–2.50 Å
O ×4; neighbours 1 Si at 1.61 Å, 3 Sm at 2.31–3.01 Å
O ×4; neighbours 1 Si at 1.62 Å, 3 Sm at 2.37–2.65 Å
O ×4; neighbours 1 Si at 1.63 Å, 3 Sm at 2.40–2.67 Å
Volume 131.3 Å³ per formula unit, formation energy -595 kcal/mol

---

### SnSi4O10
Space group P-42_1c (No. 114), 60 atoms in the conventional cell
Cell: a = 7.234 Å, c = 14.915 Å
Si ×8; neighbours 4 O at 1.58–1.63 Å
Si ×8; neighbours 4 O at 1.61–1.65 Å
Sn ×4; neighbours 6 O at 1.92–2.63 Å
O ×8; neighbours 1 Si at 1.58 Å, 1 Sn at 1.92 Å
O ×8; neighbours 1 Si at 1.62 Å, 1 Sn at 1.97 Å
O ×8; neighbours 2 Si at 1.61 Å
O ×8; neighbours 2 Si at 1.61 Å
O ×8; neighbours 2 Si at 1.63–1.65 Å, 1 Sn at 2.63 Å
Volume 195.1 Å³ per formula unit, formation energy -959 kcal/mol

Reaction energies between solids at 0 K

2 SiO2 + CaO ⟶ CaSi2O5   -11 ± 3 kcal/mol
6 LiCl + FeCl2 ⟶ Li6FeCl8   0 ± 3 kcal/mol